## Crystal structures (computed, ±3 kJ/mol per atom)

### Na6La4Sc4Si3S9O48
Space group P1 (No. 1), 222 atoms in the conventional cell
Cell: a = 8.904 Å, b = 15.295 Å, c = 22.965 Å, α = 90.78 °, β = 90.76 °, γ = 90.02 °
Na: neighbours 4 to 8 O at 2.24–3.05 Å
La: neighbours 7 to 9 O at 2.13–3.39 Å
Sc: neighbours 6 O at 1.89–2.38 Å
Si: neighbours 4 O at 1.60–1.65 Å
S: neighbours 4 O at 1.44–1.51 Å
O: neighbours 0 to 1 Si at 1.60–1.65 Å, 0 to 1 Sc at 1.89–2.38 Å, 0 to 2 Na at 2.24–3.05 Å, 0 to 2 La at 2.13–3.39 Å, 0 to 1 S at 1.44–1.51 Å
Volume 1042.4 Å³ per formula unit, formation energy -18367 kJ/mol

### Na10La4Sc4Si5S7O48
Space group P1 (No. 1), 234 atoms in the conventional cell
Cell: a = 9.085 Å, b = 15.529 Å, c = 22.485 Å, α = 89.84 °, β = 89.59 °, γ = 89.48 °
Na: neighbours 5 to 9 O at 2.23–3.01 Å
La: neighbours 7 to 9 O at 2.20–3.29 Å
Sc: neighbours 6 O at 1.92–2.41 Å
Si: neighbours 4 O at 1.60–1.68 Å
S: neighbours 4 O at 1.45–1.51 Å
O: neighbours 0 to 1 S at 1.45–1.51 Å, 0 to 3 Na at 2.23–3.01 Å, 0 to 2 La at 2.20–3.29 Å, 0 to 1 Sc at 1.92–2.41 Å, 0 to 1 Si at 1.60–1.68 Å
Volume 1057.4 Å³ per formula unit, formation energy -20169 kJ/mol

* * *

## Crystal structures (±0.7 kcal/mol per atom)

Na2La2Sc2SiS5O24
Space group P1 (No. 1), 108 atoms in the conventional cell
Cell: a = 8.628 Å, b = 8.669 Å, c = 23.858 Å, α = 90.55 °, β = 90.39 °, γ = 118.51 °
Na: neighbours 5 to 6 O at 2.16–2.91 Å
La: neighbours 7 to 8 O at 2.14–3.41 Å
Sc: neighbours 6 O at 1.86–2.40 Å
Si: neighbours 4 O at 1.60–1.66 Å
S: neighbours 4 O at 1.44–1.51 Å
O: neighbours 0 to 1 Si at 1.60–1.66 Å, 0 to 2 La at 2.14–3.41 Å, 0 to 1 Na at 2.16–2.91 Å, 0 to 1 S at 1.44–1.51 Å, 0 to 1 Sc at 1.86–2.40 Å
Volume 522.6 Å³ per formula unit, formation energy −2079 kcal/mol

Na4LaScSi2SO12
Space group P1 (No. 1), 126 atoms in the conventional cell
Cell: a = 9.120 Å, b = 9.142 Å, c = 22.338 Å, α = 89.56 °, β = 89.83 °, γ = 60.33 °
Na: neighbours 5 to 9 O at 2.18–3.05 Å
La: neighbours 6 to 8 O at 2.26–3.41 Å
Sc: neighbours 6 O at 1.94–2.35 Å
Si: neighbours 4 O at 1.60–1.66 Å
S: neighbours 4 O at 1.45–1.49 Å
O: neighbours 0 to 1 S at 1.45–1.49 Å, 0 to 1 Sc at 1.94–2.35 Å, 1 to 4 Na at 2.18–3.05 Å, 0 to 1 Si at 1.60–1.66 Å, 0 to 2 La at 2.26–3.41 Å
Volume 269.7 Å³ per formula unit, formation energy −1360 kcal/mol